# Relaxed crystal structures (calculated, from a machine-learned potential, ±0.05 eV/atom)

K2Mo2H4C4O15
Space group P2_1/c (No. 14), 54 atoms in the conventional cell
Cell: a = 7.422 Å, b = 14.167 Å, c = 6.513 Å, β = 94.10 °
K ×4 at 0.3069 0.3630 0.1450; neighbours 10 O at 2.70–3.38 Å
Mo ×4 at 0.6024 0.3915 0.6262; neighbours 6 O at 1.70–2.25 Å
H ×4 at 0.7574 0.3205 0.2657; neighbours 1 O at 0.98 Å
H ×4 at 0.7770 0.4327 0.2568; neighbours 1 O at 0.98 Å
C ×4 at 0.9889 0.4309 0.7556; neighbours 2 O at 1.23–1.28 Å, 1 C at 1.55 Å
C ×4 at 0.9671 0.3225 0.7634; neighbours 2 O at 1.22–1.30 Å, 1 C at 1.55 Å
O ×4 at 0.8500 0.4738 0.6756; neighbours 1 C at 1.28 Å, 1 Mo at 2.18 Å, 1 K at 2.87 Å
O ×4 at 0.8078 0.2938 0.6937; neighbours 1 C at 1.30 Å, 1 Mo at 2.08 Å
O ×2 at 0.5000 0.5000 0.5000; neighbours 2 Mo at 1.88 Å, 2 K at 3.27 Å
O ×4 at 0.4608 0.3020 0.5446; neighbours 1 Mo at 1.71 Å, 2 K at 2.70–2.90 Å
O ×4 at 0.5568 0.4100 0.8745; neighbours 1 Mo at 1.70 Å, 2 K at 2.73–3.38 Å
O ×4 at 0.1314 0.4663 0.8257; neighbours 1 C at 1.23 Å, 1 K at 2.79 Å
O ×4 at 0.0886 0.2710 0.8301; neighbours 1 C at 1.22 Å, 2 K at 2.82–2.84 Å
O ×4 at 0.7091 0.3802 0.3126; neighbours 2 H at 0.98 Å, 1 Mo at 2.25 Å, 1 K at 3.11 Å
Volume 341.5 Å³ per formula unit, formation energy -1.593 eV/atom

---

KH2CN5
Space group P2_1/c (No. 14), 36 atoms in the conventional cell
Cell: a = 6.747 Å, b = 9.833 Å, c = 6.739 Å, β = 114.93 °
K ×4 at 0.2133 0.6228 0.0086; neighbours 9 N at 2.75–3.21 Å
H ×4 at 0.3671 0.2948 0.1189; neighbours 1 N at 1.02 Å
H ×4 at 0.1932 0.2174 0.3565; neighbours 1 N at 1.01 Å
C ×4 at 0.2524 0.1068 0.0207; neighbours 3 N at 1.33–1.39 Å
N ×4 at 0.1550 0.4767 0.3509; neighbours 1 C at 1.34 Å, 1 N at 1.35 Å, 2 K at 2.82–2.88 Å
N ×4 at 0.6631 0.4071 0.3538; neighbours 2 N at 1.30–1.35 Å, 2 K at 2.91–2.95 Å
N ×4 at 0.3651 0.0394 0.2064; neighbours 1 C at 1.33 Å, 1 N at 1.35 Å, 2 K at 2.80–3.08 Å
N ×4 at 0.2312 0.2472 0.0094; neighbours 2 H at 1.01 Å, 1 C at 1.39 Å, 1 K at 3.21 Å
N ×4 at 0.2123 0.6020 0.4371; neighbours 2 N at 1.30–1.35 Å, 2 K at 2.75–2.90 Å
Volume 101.4 Å³ per formula unit, formation energy -0.077 eV/atom

* * *

# Relaxed crystal structure (±5 kJ/mol per atom)

K5HC2N4
Space group P4/ncc (No. 130), 48 atoms in the conventional cell
Cell: a = 8.982 Å, c = 10.946 Å
K ×16; neighbours 5 N at 2.77–3.26 Å, 1 H at 2.80 Å
K ×4; neighbours 2 H at 2.72–2.75 Å, 4 N at 2.88 Å
H ×4; neighbours 6 K at 2.72–2.80 Å
C ×8; neighbours 2 N at 1.24 Å
N ×16; neighbours 1 C at 1.24 Å, 6 K at 2.77–3.26 Å
Volume 220.8 Å³ per formula unit, formation energy -563 kJ/mol